# Crystal structure (computed, machine-learned potential, ±1.2 kcal/mol per atom)

### WH7C7NO5
Space group P2_1/c (No. 14), 84 atoms in the conventional cell
Cell: a = 8.726 Å, b = 9.809 Å, c = 11.710 Å, β = 106.63 °
H ×4 at 0.8778 0.8573 0.5894; neighbours 1 C at 1.09 Å
H ×4 at 0.8316 0.2118 0.6457; neighbours 1 C at 1.09 Å
H ×4 at 0.0583 0.9733 0.4250; neighbours 1 C at 1.09 Å
H ×4 at 0.0952 0.6472 0.7062; neighbours 1 C at 1.09 Å
H ×4 at 0.6768 0.4879 0.0945; neighbours 1 N at 1.02 Å
H ×4 at 0.9912 0.4410 0.7862; neighbours 1 C at 1.09 Å
H ×4 at 0.2994 0.6899 0.7648; neighbours 1 C at 1.08 Å
W ×4 at 0.3210 0.1354 0.2050; neighbours 5 C at 1.96–2.06 Å, 1 N at 2.32 Å
C ×4 at 0.4500 0.6152 0.1837; neighbours 1 O at 1.15 Å, 1 W at 2.06 Å
C ×4 at 0.0921 0.4546 0.8653; neighbours 3 H at 1.09 Å, 1 N at 1.48 Å
C ×4 at 0.1961 0.6481 0.7864; neighbours 3 H at 1.08 Å, 1 N at 1.48 Å
C ×4 at 0.6016 0.7624 0.3958; neighbours 1 O at 1.17 Å, 1 W at 1.96 Å
C ×4 at 0.6376 0.0218 0.8983; neighbours 1 O at 1.14 Å, 1 W at 2.05 Å
C ×4 at 0.2737 0.3009 0.2951; neighbours 1 O at 1.15 Å, 1 W at 2.04 Å
C ×4 at 0.9005 0.6510 0.4123; neighbours 1 O at 1.15 Å, 1 W at 2.03 Å
N ×4 at 0.7696 0.4931 0.1703; neighbours 1 H at 1.02 Å, 2 C at 1.48 Å, 1 W at 2.32 Å
O ×4 at 0.7558 0.6020 0.6606; neighbours 1 C at 1.15 Å
O ×4 at 0.3848 0.6038 0.5389; neighbours 1 C at 1.14 Å
O ×4 at 0.4424 0.3405 0.0454; neighbours 1 C at 1.17 Å
O ×4 at 0.3201 0.6047 0.1262; neighbours 1 C at 1.15 Å
O ×4 at 0.9782 0.3367 0.5167; neighbours 1 C at 1.15 Å
Volume 240.1 Å³ per formula unit, formation energy -233 kcal/mol


### W2HC9NO10
Space group P-1 (No. 2), 46 atoms in the conventional cell
Cell: a = 6.778 Å, b = 9.267 Å, c = 12.043 Å, α = 81.36 °, β = 89.52 °, γ = 70.15 °
H ×2 at 0.2692 0.1942 0.3061; neighbours 2 W at 1.86–1.89 Å
W ×2 at 0.0739 0.3990 0.2727; neighbours 1 N at 1.84 Å, 1 H at 1.89 Å, 4 C at 2.07 Å
W ×2 at 0.2528 0.0317 0.2375; neighbours 1 H at 1.86 Å, 5 C at 1.99–2.06 Å
C ×2 at 0.5083 0.0510 0.1526; neighbours 1 O at 1.14 Å, 1 W at 2.05 Å
C ×2 at 0.1943 0.4214 0.1141; neighbours 1 O at 1.13 Å, 1 W at 2.08 Å
C ×2 at 0.9719 0.3406 0.4307; neighbours 1 O at 1.14 Å, 1 W at 2.08 Å
C ×2 at 0.0882 0.1243 0.0873; neighbours 1 O at 1.15 Å, 1 W at 2.04 Å
C ×2 at 0.3363 0.4228 0.3464; neighbours 1 O at 1.13 Å, 1 W at 2.09 Å
C ×2 at 0.8148 0.3680 0.2032; neighbours 1 O at 1.14 Å, 1 W at 2.07 Å
C ×2 at 0.4385 0.9152 0.3793; neighbours 1 O at 1.14 Å, 1 W at 2.06 Å
C ×2 at 0.9889 0.0272 0.3191; neighbours 1 O at 1.15 Å, 1 W at 2.04 Å
C ×2 at 0.3104 0.8214 0.1959; neighbours 1 O at 1.15 Å, 1 W at 1.99 Å
N ×2 at 0.9346 0.6088 0.2632; neighbours 1 O at 1.17 Å, 1 W at 1.84 Å
O ×2 at 0.2579 0.4312 0.0268; neighbours 1 C at 1.13 Å
O ×2 at 0.5453 0.8411 0.4549; neighbours 1 C at 1.14 Å
O ×2 at 0.6461 0.0632 0.1012; neighbours 1 C at 1.14 Å
O ×2 at 0.6681 0.3556 0.1671; neighbours 1 C at 1.14 Å
O ×2 at 0.0039 0.1740 0.0006; neighbours 1 C at 1.15 Å
O ×2 at 0.4741 0.4405 0.3879; neighbours 1 C at 1.13 Å
O ×2 at 0.9147 0.3075 0.5165; neighbours 1 C at 1.14 Å
O ×2 at 0.3531 0.6969 0.1755; neighbours 1 C at 1.15 Å
O ×2 at 0.8393 0.0294 0.3654; neighbours 1 C at 1.15 Å
O ×2 at 0.8522 0.7431 0.2565; neighbours 1 N at 1.17 Å
Volume 351.4 Å³ per formula unit, formation energy -339 kcal/mol